Crystal structures (computed, ±0.03 eV/atom)

LiV2O4
Space group Imma (No. 74), 28 atoms in the conventional cell
Cell: a = 5.872 Å, b = 5.897 Å, c = 8.072 Å
Li ×4 at 0.5000 0.2500 0.6242
V ×4 at 0.0000 0.5000 0.5000
V ×4 at 0.2500 0.7500 0.7500
O ×8 at 0.2295 0.7500 0.5157
O ×8 at 0.0000 0.4736 0.2563
Volume 69.9 Å³ per formula unit, formation energy -2.523 eV/atom

LiV6O15
Space group Cm (No. 8), 44 atoms in the conventional cell
Cell: a = 15.192 Å, b = 3.602 Å, c = 10.067 Å, β = 108.07 °
Li ×2 at 0.0556 0.5000 0.3315
V ×2 at 0.3890 0.5000 0.8824
V ×2 at 0.1200 0.0000 0.1211
V ×2 at 0.2192 0.5000 0.5964
V ×2 at 0.1619 0.5000 0.8979
V ×2 at 0.3346 0.0000 0.0932
V ×2 at 0.2932 0.0000 0.4102
O ×2 at 0.3112 0.5000 0.0536
O ×2 at 0.3951 0.5000 0.7266
O ×2 at 0.2583 0.5000 0.4267
O ×2 at 0.1310 0.5000 0.0785
O ×2 at 0.2376 0.5000 0.7804
O ×2 at 0.1092 0.5000 0.5323
O ×2 at 0.0633 0.5000 0.7857
O ×2 at 0.4352 0.0000 0.2072
O ×2 at 0.0010 0.0000 0.9925
O ×2 at 0.4020 0.0000 0.4606
O ×2 at 0.2607 0.0000 0.2228
O ×2 at 0.3634 0.0000 0.9187
O ×2 at 0.2510 0.0000 0.5796
O ×2 at 0.0991 0.0000 0.2716
O ×2 at 0.1839 0.0000 0.9493
Volume 261.9 Å³ per formula unit, formation energy -2.375 eV/atom

Li2V6O15
Space group P1 (No. 1), 23 atoms in the conventional cell
Cell: a = 3.601 Å, b = 7.893 Å, c = 10.063 Å, α = 68.36 °, β = 89.30 °, γ = 78.10 °
Li ×1 at 0.0956 0.0331 0.6666
Li ×1 at 0.8642 0.9599 0.3428
V ×1 at 0.3273 0.3259 0.1007
V ×1 at 0.6756 0.6818 0.8943
V ×1 at 0.8796 0.2322 0.8886
V ×1 at 0.1345 0.7466 0.1212
V ×1 at 0.7163 0.5769 0.5880
V ×1 at 0.2886 0.4145 0.4178
O ×1 at 0.9978 0.0046 0.9933
O ×1 at 0.8086 0.3731 0.0527
O ×1 at 0.1956 0.6315 0.9455
O ×1 at 0.6411 0.7342 0.0730
O ×1 at 0.3593 0.2775 0.9237
O ×1 at 0.4099 0.1199 0.2277
O ×1 at 0.5960 0.8882 0.7670
O ×1 at 0.7609 0.4784 0.4289
O ×1 at 0.2444 0.5140 0.5717
O ×1 at 0.2652 0.4662 0.2280
O ×1 at 0.7358 0.5407 0.7706
O ×1 at 0.6250 0.8015 0.5093
O ×1 at 0.3770 0.1900 0.4909
O ×1 at 0.1193 0.7772 0.2718
O ×1 at 0.8825 0.2323 0.7258
Volume 259.6 Å³ per formula unit, formation energy -2.418 eV/atom

LiVO2
Space group R-3m (No. 166), 12 atoms in the conventional cell
Cell: a = 2.908 Å, c = 14.447 Å
Li ×3 at 0.3333 0.6667 0.6667
V ×3 at 0.6667 0.3333 0.8333
O ×6 at 0.0000 0.0000 0.7562
Volume 35.3 Å³ per formula unit, formation energy -2.518 eV/atom

Li3V5O12
Space group C2 (No. 5), 40 atoms in the conventional cell
Cell: a = 10.578 Å, b = 8.341 Å, c = 5.538 Å, β = 112.00 °
Li ×2 at 0.0000 0.0914 0.5000
Li ×2 at 0.0000 0.2890 0.0000
Li ×2 at 0.0000 0.7217 0.5000
V ×4 at 0.7787 0.4014 0.4820
V ×2 at 0.0000 0.9322 0.0000
V ×4 at 0.7736 0.6137 0.9501
O ×4 at 0.6050 0.4091 0.3878
O ×4 at 0.8145 0.2095 0.4265
O ×4 at 0.1010 0.1058 0.9203
O ×4 at 0.8418 0.5241 0.3061
O ×4 at 0.8529 0.4449 0.8147
O ×4 at 0.8781 0.7742 0.0570
Volume 226.5 Å³ per formula unit, formation energy -2.448 eV/atom

LiV4O10
Space group P1 (No. 1), 90 atoms in the conventional cell
Cell: a = 7.802 Å, b = 10.085 Å, c = 14.464 Å, α = 90.03 °, β = 103.39 °, γ = 106.44 °
Li: neighbours 4 O at 1.85–2.12 Å
V: neighbours 5 to 6 O at 1.58–2.72 Å
O: neighbours 1 to 4 V at 1.58–2.72 Å, 0 to 2 Li at 1.85–2.12 Å
Volume 176.5 Å³ per formula unit, formation energy -2.405 eV/atom

LiVWO6
Space group P-1 (No. 2), 18 atoms in the conventional cell
Cell: a = 4.998 Å, b = 6.686 Å, c = 7.177 Å, α = 65.93 °, β = 71.09 °, γ = 78.85 °
Li ×1 at 0.0000 0.0000 0.0000
Li ×1 at 0.5000 0.0000 0.5000
V ×2 at 0.0469 0.3520 0.2294
W ×2 at 0.4535 0.6480 0.2654
O ×2 at 0.1711 0.7214 0.1501
O ×2 at 0.3174 0.3034 0.3380
O ×2 at 0.7550 0.5620 0.0654
O ×2 at 0.2562 0.5638 0.5629
O ×2 at 0.5614 0.8968 0.2249
O ×2 at 0.0466 0.8858 0.7201
Volume 103.3 Å³ per formula unit, formation energy -2.340 eV/atom

Li9V3W7O28
Space group R3m (No. 160), 141 atoms in the conventional cell
Cell: a = 11.784 Å, c = 14.411 Å
Li ×18 at 0.7214 0.7308 0.6359
Li ×9 at 0.8267 0.9133 0.2646
V ×9 at 0.6575 0.8288 0.4604
W ×9 at 0.9045 0.8091 0.4525
W ×3 at 0.0000 0.0000 0.6523
W ×9 at 0.8341 0.1659 0.1662
O ×9 at 0.8437 0.6875 0.5401
O ×9 at 0.9174 0.8349 0.7012
O ×18 at 0.5842 0.6642 0.5415
O ×9 at 0.6661 0.8330 0.7107
O ×9 at 0.8464 0.9232 0.5348
O ×18 at 0.7632 0.7643 0.3793
O ×3 at 0.0000 0.0000 0.3937
O ×9 at 0.9154 0.8308 0.2074
Volume 577.6 Å³ per formula unit, formation energy -2.281 eV/atom


### Li4Y3VO8
Space group C2 (No. 5), 32 atoms in the conventional cell
Cell: a = 6.133 Å, b = 9.749 Å, c = 6.147 Å, β = 91.93 °
Li ×2 at 0.5000 0.5237 0.5000; neighbours 5 O at 2.15–2.34 Å
Li ×2 at 0.5000 0.0102 0.0000; neighbours 4 O at 2.14 Å
Li ×4 at 0.2375 0.2171 0.7459; neighbours 5 O at 2.11–2.32 Å
Y ×2 at 0.5000 0.9967 0.5000; neighbours 6 O at 2.20–2.27 Å
Y ×4 at 0.2451 0.7575 0.7583; neighbours 6 O at 2.17–2.31 Å
V ×2 at 0.5000 0.5010 0.0000; neighbours 6 O at 2.03–2.16 Å
O ×2 at 0.5000 0.2221 0.5000; neighbours 3 Y at 2.18–2.20 Å, 2 Li at 2.25 Å
O ×2 at 0.5000 0.7642 0.5000; neighbours 3 Li at 2.11–2.34 Å, 3 Y at 2.27 Å
O ×2 at 0.5000 0.7095 0.0000; neighbours 1 V at 2.03 Å, 2 Y at 2.17 Å, 2 Li at 2.17 Å
O ×2 at 0.5000 0.2927 0.0000; neighbours 1 V at 2.03 Å, 2 Y at 2.18 Å, 2 Li at 2.32 Å
O ×4 at 0.7555 0.0210 0.7702; neighbours 1 V at 2.03 Å, 2 Li at 2.15–2.27 Å, 2 Y at 2.26–2.31 Å
O ×4 at 0.2436 0.9945 0.7554; neighbours 3 Li at 2.14–2.17 Å, 1 V at 2.16 Å, 2 Y at 2.26–2.31 Å
Volume 183.7 Å³ per formula unit, formation energy -3.031 eV/atom

---

### LiZn2V3O8
Space group C2/m (No. 12), 28 atoms in the conventional cell
Cell: a = 10.062 Å, b = 5.901 Å, c = 5.888 Å, β = 125.53 °
Li ×2 at 0.0000 0.5000 0.0000; neighbours 6 O at 2.05–2.08 Å
V ×2 at 0.5000 0.0000 0.5000; neighbours 6 O at 1.97–2.05 Å
V ×4 at 0.7500 0.2500 0.5000; neighbours 6 O at 1.87–1.99 Å
Zn ×4 at 0.1212 0.0000 0.8635; neighbours 4 O at 1.93–1.97 Å
O ×4 at 0.2496 0.5000 0.7269; neighbours 1 Zn at 1.97 Å, 3 V at 1.99–2.05 Å
O ×8 at 0.5218 0.2337 0.2834; neighbours 2 V at 1.87–1.97 Å, 1 Zn at 1.96 Å, 1 Li at 2.08 Å
O ×4 at 0.7510 0.5000 0.7179; neighbours 1 Zn at 1.93 Å, 2 V at 1.95 Å, 1 Li at 2.05 Å
Volume 142.3 Å³ per formula unit, formation energy -2.335 eV/atom

---

### LiZn2V3O8
Space group P-1 (No. 2), 28 atoms in the conventional cell
Cell: a = 5.831 Å, b = 5.854 Å, c = 10.099 Å, α = 73.99 °, β = 74.08 °, γ = 60.57 °
Li ×1 at 0.5000 0.0000 0.5000; neighbours 6 O at 2.04–2.08 Å
Li ×1 at 0.0000 0.5000 0.0000; neighbours 6 O at 2.05–2.08 Å
V ×2 at 0.2508 0.2494 0.7506; neighbours 6 O at 1.87–1.99 Å
V ×1 at 0.5000 0.0000 0.0000; neighbours 6 O at 1.97–2.05 Å
V ×1 at 0.5000 0.5000 0.5000; neighbours 6 O at 1.95–2.05 Å
V ×1 at 0.0000 0.0000 0.0000; neighbours 6 O at 1.88–1.99 Å
V ×1 at 0.0000 0.5000 0.5000; neighbours 6 O at 1.86–1.99 Å
Zn ×2 at 0.5714 0.5531 0.8103; neighbours 4 O at 1.93–1.97 Å
Zn ×2 at 0.0715 0.0528 0.3108; neighbours 4 O at 1.93–1.97 Å
O ×2 at 0.1331 0.6016 0.6250; neighbours 1 Zn at 1.97 Å, 3 V at 1.99–2.05 Å
O ×2 at 0.6469 0.1023 0.1250; neighbours 1 Zn at 1.97 Å, 3 V at 1.99–2.05 Å
O ×2 at 0.5892 0.1577 0.6246; neighbours 1 Zn at 1.93 Å, 2 V at 1.94 Å, 1 Li at 2.04 Å
O ×2 at 0.0902 0.6588 0.1237; neighbours 1 Zn at 1.93 Å, 2 V at 1.94 Å, 1 Li at 2.05 Å
O ×2 at 0.6584 0.6112 0.6058; neighbours 2 V at 1.86–1.98 Å, 1 Zn at 1.96 Å, 1 Li at 2.08 Å
O ×2 at 0.1343 0.1106 0.1059; neighbours 2 V at 1.88–1.97 Å, 1 Zn at 1.96 Å, 1 Li at 2.08 Å
O ×2 at 0.8702 0.8438 0.3722; neighbours 2 V at 1.89–1.97 Å, 1 Zn at 1.96 Å, 1 Li at 2.08 Å
O ×2 at 0.3691 0.3455 0.8714; neighbours 2 V at 1.87–1.98 Å, 1 Zn at 1.96 Å, 1 Li at 2.08 Å
Volume 142.3 Å³ per formula unit, formation energy -2.334 eV/atom